# Crystal structure (computed, ±0.05 eV/atom)

### LaNi3Cu2
Space group P6/mmm (No. 191), 6 atoms in the conventional cell
Cell: a = 5.075 Å, c = 3.958 Å
La ×1; neighbours 6 Cu at 2.93 Å, 12 Ni at 3.22 Å, 8 La at 3.96–5.08 Å
Cu ×2; neighbours 6 Ni at 2.46 Å, 3 La at 2.93 Å, 3 Cu at 2.93 Å
Ni ×3; neighbours 4 Cu at 2.46 Å, 4 Ni at 2.54 Å, 4 La at 3.22 Å
Volume 88.3 Å³ per formula unit, formation energy -0.235 eV/atom